## Lowest-energy products of mixtures of solids, 0 K (computed, from a machine-learned potential)

Cs2Te + Hg: no products of lower energy found

FeCl2 + BCl3: no products of lower energy found

PtTe + 2 K → Pt + K2Te
Formation energies (kcal/mol): PtTe -14; K 0; Pt 0; K2Te -82.
ΔE = 1×(0) + 1×(-82) − 1×(-14) − 2×(0) = -68 ± 4 kcal/mol

BeO + Sc2O3: no products of lower energy found


Cs2Te + BeTe: no products of lower energy found
3 Tl2O + 2 Pm -> 6 Tl + Pm2O3   -322 ± 5 kcal/mol
HfCl4 + 4 Na -> Hf + 4 NaCl   -155 ± 4 kcal/mol
HfI4 + AgI: no products of lower energy found


Cs2Te + Os: no products of lower energy found
ErF3 + Au: no products of lower energy found
PtI4 + BI3: no products of lower energy found


## Crystal structures (±0.05 eV/atom)

Cs5Te3
Space group I4/m (No. 87), 32 atoms in the conventional cell
Cell: a = 14.674 Å, c = 6.906 Å
Cs ×8 at 0.2733 0.5909 0.0000; neighbours 6 Te at 3.85–4.02 Å, 11 Cs at 3.93–5.85 Å
Cs ×8 at 0.0871 0.7834 0.0000; neighbours 6 Te at 3.86–4.06 Å, 11 Cs at 3.93–5.98 Å
Cs ×4 at 0.0000 0.5000 0.2500; neighbours 10 Cs at 3.45–4.68 Å, 4 Te at 3.68 Å
Te ×4 at 0.0000 0.0000 0.7029; neighbours 1 Te at 2.80 Å, 8 Cs at 3.85–3.99 Å
Te ×8 at 0.8430 0.3438 0.5000; neighbours 10 Cs at 3.68–4.06 Å
Volume 371.8 Å³ per formula unit, formation energy -1.205 eV/atom

AgTmP2Se6
Space group P-31c (No. 163), 20 atoms in the conventional cell
Cell: a = 6.549 Å, c = 13.394 Å
Tm ×2 at 0.0000 0.0000 0.7500; neighbours 6 Se at 2.82 Å
Ag ×2 at 0.3333 0.6667 0.7500; neighbours 6 Se at 2.90 Å
P ×4 at 0.6667 0.3333 0.6666; neighbours 3 Se at 2.19 Å, 1 P at 2.23 Å
Se ×12 at 0.0207 0.3437 0.1170; neighbours 1 P at 2.19 Å, 1 Tm at 2.82 Å, 1 Ag at 2.90 Å
Volume 248.7 Å³ per formula unit, formation energy -0.668 eV/atom

KEuP4O12
Space group P2_1/c (No. 14), 72 atoms in the conventional cell
Cell: a = 10.349 Å, b = 8.976 Å, c = 12.720 Å, β = 125.78 °
K ×4 at 0.7470 0.0760 0.4554; neighbours 10 O at 2.73–3.38 Å
Eu ×4 at 0.3148 0.2717 0.3145; neighbours 8 O at 2.32–2.48 Å
P ×4 at 0.6153 0.4034 0.2610; neighbours 4 O at 1.48–1.60 Å
P ×4 at 0.6827 0.3304 0.6430; neighbours 4 O at 1.48–1.60 Å
P ×4 at 0.0166 0.5218 0.2666; neighbours 4 O at 1.48–1.60 Å
P ×4 at 0.1953 0.3965 0.5182; neighbours 4 O at 1.48–1.60 Å
O ×4 at 0.0326 0.4534 0.3899; neighbours 2 P at 1.60 Å
O ×4 at 0.0601 0.4099 0.2058; neighbours 1 P at 1.49 Å, 1 Eu at 2.48 Å, 1 K at 2.93 Å
O ×4 at 0.7282 0.2922 0.2506; neighbours 2 P at 1.60 Å, 1 K at 3.16 Å
O ×4 at 0.4267 0.0352 0.3238; neighbours 1 P at 1.48 Å, 1 Eu at 2.39 Å, 1 K at 2.73 Å
O ×4 at 0.5779 0.2630 0.5124; neighbours 1 P at 1.48 Å, 1 Eu at 2.40 Å, 1 K at 2.81 Å
O ×4 at 0.8559 0.5894 0.1828; neighbours 1 P at 1.48 Å, 1 Eu at 2.42 Å, 1 K at 2.83 Å
O ×4 at 0.4839 0.3161 0.2455; neighbours 1 P at 1.48 Å, 1 Eu at 2.40 Å, 2 K at 3.25–3.27 Å
O ×4 at 0.1597 0.2052 0.0901; neighbours 1 P at 1.48 Å, 1 Eu at 2.39 Å
O ×4 at 0.3006 0.3452 0.4823; neighbours 1 P at 1.48 Å, 1 Eu at 2.32 Å
O ×4 at 0.3619 0.5317 0.3210; neighbours 1 P at 1.48 Å, 1 Eu at 2.38 Å, 1 K at 3.03 Å
O ×4 at 0.1465 0.6520 0.3299; neighbours 2 P at 1.60 Å, 1 K at 3.33 Å
O ×4 at 0.7400 0.4471 0.4086; neighbours 2 P at 1.58 Å, 1 K at 3.38 Å
Volume 239.6 Å³ per formula unit, formation energy -2.727 eV/atom

Li3NiFe2O6
Space group C2/m (No. 12), 24 atoms in the conventional cell
Cell: a = 12.871 Å, b = 2.877 Å, c = 5.810 Å, β = 103.40 °
Li ×2 at 0.5000 0.0000 0.0000; neighbours 6 O at 2.12–2.16 Å
Li ×4 at 0.3352 0.5000 0.6646; neighbours 6 O at 2.07–2.13 Å
Fe ×4 at 0.3314 0.5000 0.1747; neighbours 6 O at 1.97–2.05 Å
Ni ×2 at 0.0000 0.5000 0.5000; neighbours 6 O at 1.94–2.07 Å
O ×4 at 0.3347 0.0000 0.4083; neighbours 2 Fe at 1.97 Å, 3 Li at 2.07–2.13 Å, 1 Ni at 2.07 Å
O ×4 at 0.1687 0.5000 0.0692; neighbours 3 Fe at 2.02–2.04 Å, 3 Li at 2.12 Å
O ×4 at 0.0047 0.0000 0.7254; neighbours 2 Ni at 1.94 Å, 1 Fe at 2.05 Å, 3 Li at 2.13–2.16 Å
Volume 104.7 Å³ per formula unit, formation energy -1.812 eV/atom

InGe3
Space group I4/mmm (No. 139), 8 atoms in the conventional cell
Cell: a = 4.159 Å, c = 9.362 Å
In ×2 at 0.5000 0.5000 0.5000; neighbours 12 Ge at 2.94–3.13 Å
Ge ×4 at 0.5000 0.0000 0.7500; neighbours 4 In at 3.13 Å
Ge ×2 at 0.5000 0.5000 0.0000; neighbours 4 In at 2.94 Å
Volume 81.0 Å³ per formula unit, formation energy 0.358 eV/atom

Ag3F8
Space group P2_1/c (No. 14), 22 atoms in the conventional cell
Cell: a = 5.009 Å, b = 10.902 Å, c = 6.844 Å, β = 128.40 °
Ag ×4 at 0.7423 0.6812 0.4656; neighbours 4 F at 1.89–1.93 Å
Ag ×2 at 0.0000 0.0000 0.5000; neighbours 6 F at 2.06–2.52 Å
F ×4 at 0.5424 0.0879 0.3390; neighbours 2 Ag at 1.93–2.06 Å
F ×4 at 0.9600 0.2791 0.7489; neighbours 1 Ag at 1.89 Å
F ×4 at 0.0993 0.4698 0.3461; neighbours 2 Ag at 1.93–2.12 Å
F ×4 at 0.5758 0.6723 0.7785; neighbours 2 Ag at 1.89–2.52 Å
Volume 146.4 Å³ per formula unit, formation energy -0.987 eV/atom